## Crystal structures of K3Ba (calculated, machine-learned potential, ±3 kJ/mol)

A) I4/mmm, 278.7 Å³ per formula unit, relative energy 1.7 kJ/mol; a = 6.443 Å, c = 13.425 Å
   K (0.500, 0.000, 0.750): 8 K at 4.56–4.65 Å, 4 Ba at 4.65 Å
   K (0.500, 0.500, 0.000): 4 Ba at 4.56 Å, 8 K at 4.65 Å
   Ba (0.500, 0.500, 0.500): 12 K at 4.56–4.65 Å

B) Fm-3m, 275.0 Å³ per formula unit, relative energy 3.8 kJ/mol; a = 10.323 Å
   K (0.250, 0.750, 0.250): 4 K at 4.47 Å, 4 Ba at 4.47 Å
   K (0.500, 0.000, 0.500): 8 K at 4.47 Å, 6 Ba at 5.16 Å
   Ba (0.500, 0.500, 0.500): 14 K at 4.47–5.16 Å

C) Pm-3m, 274.0 Å³ per formula unit, relative energy 0.0 kJ/mol; a = 6.495 Å
   K (0.500, 0.000, 0.000): 4 Ba at 4.59 Å, 8 K at 4.59 Å
   Ba (0.500, 0.500, 0.500): 12 K at 4.59 Å


## Relaxed crystal structure (±1.2 kcal/mol per atom)

### K3CoC6N6
Space group Pbcn (No. 60), 64 atoms in the conventional cell
Cell: a = 10.301 Å, b = 8.284 Å, c = 13.204 Å
K ×8 at 0.7327 0.8761 0.5011; neighbours 7 N at 2.83–3.53 Å
K ×4 at 0.0000 0.3722 0.2500; neighbours 6 N at 2.75–2.93 Å
Co ×4 at 0.5000 0.3756 0.2500; neighbours 6 C at 1.88 Å
C ×8 at 0.1655 0.8756 0.3101; neighbours 1 N at 1.17 Å, 1 Co at 1.88 Å
C ×8 at 0.4471 0.2142 0.1579; neighbours 1 N at 1.17 Å, 1 Co at 1.89 Å
C ×8 at 0.0541 0.0354 0.1570; neighbours 1 N at 1.17 Å, 1 Co at 1.89 Å
N ×8 at 0.2663 0.1253 0.8502; neighbours 1 C at 1.17 Å, 3 K at 2.75–2.88 Å
N ×8 at 0.0846 0.3878 0.6023; neighbours 1 C at 1.17 Å, 4 K at 2.83–3.53 Å
N ×8 at 0.4118 0.3654 0.6002; neighbours 1 C at 1.17 Å, 3 K at 2.83–3.13 Å
Volume 281.7 Å³ per formula unit, formation energy -81 kcal/mol


## Relaxed crystal structures (±0.07 eV per atom)

### KH5C3N2O5
Space group Pnnm (No. 58), 64 atoms in the conventional cell
Cell: a = 7.670 Å, b = 12.692 Å, c = 6.679 Å
K ×4 at 0.0000 0.0000 0.7433; neighbours 8 O at 2.68–2.92 Å
H ×4 at 0.6171 0.0895 0.5000; neighbours 1 N at 1.02 Å
H ×4 at 0.1330 0.2165 0.5000; neighbours 1 N at 1.01 Å
H ×4 at 0.3181 0.3001 0.5000; neighbours 1 N at 1.01 Å
H ×4 at 0.6812 0.9634 0.0000; neighbours 1 O at 0.98 Å
H ×4 at 0.6145 0.0788 0.0000; neighbours 1 O at 0.97 Å
C ×4 at 0.8311 0.2463 0.5000; neighbours 2 O at 1.25 Å, 1 C at 1.55 Å
C ×4 at 0.6292 0.2513 0.5000; neighbours 1 O at 1.23 Å, 1 N at 1.35 Å, 1 C at 1.55 Å
C ×4 at 0.3639 0.1422 0.5000; neighbours 1 O at 1.23 Å, 2 N at 1.33–1.41 Å
N ×4 at 0.5453 0.1574 0.5000; neighbours 1 H at 1.02 Å, 2 C at 1.35–1.41 Å
N ×4 at 0.2640 0.2276 0.5000; neighbours 2 H at 1.01 Å, 1 C at 1.33 Å
O ×4 at 0.8990 0.1568 0.5000; neighbours 1 C at 1.25 Å, 2 K at 2.68 Å
O ×4 at 0.9066 0.3331 0.5000; neighbours 1 C at 1.25 Å
O ×4 at 0.5569 0.3374 0.5000; neighbours 1 C at 1.23 Å, 2 K at 2.72 Å
O ×4 at 0.3046 0.0517 0.5000; neighbours 1 C at 1.23 Å, 2 K at 2.92 Å
O ×4 at 0.7197 0.0367 0.0000; neighbours 2 H at 0.97 Å, 2 K at 2.79 Å
Volume 162.6 Å³ per formula unit, formation energy -15.90 eV per formula unit

---

### KH6C2PN4O4
Space group Fdd2 (No. 43), 144 atoms in the conventional cell
Cell: a = 10.289 Å, b = 12.594 Å, c = 10.957 Å
K ×8 at 0.0000 0.5000 0.8196; neighbours 8 O at 2.79–3.03 Å
P ×8 at 0.2500 0.2500 0.8867; neighbours 2 O at 1.49 Å, 2 N at 1.68 Å
H ×16 at 0.6140 0.4810 0.0537; neighbours 1 N at 1.01 Å
H ×16 at 0.2213 0.0453 0.9557; neighbours 1 N at 1.01 Å
H ×16 at 0.0669 0.2933 0.0015; neighbours 1 N at 1.02 Å
C ×16 at 0.0820 0.1379 0.0355; neighbours 1 O at 1.25 Å, 2 N at 1.34–1.37 Å
N ×16 at 0.1215 0.2287 0.9784; neighbours 1 H at 1.02 Å, 1 C at 1.37 Å, 1 P at 1.68 Å
N ×16 at 0.1520 0.0495 0.0206; neighbours 2 H at 1.01 Å, 1 C at 1.34 Å
O ×16 at 0.9827 0.1392 0.1017; neighbours 1 C at 1.25 Å, 2 K at 2.79–2.97 Å
O ×16 at 0.2181 0.3496 0.8197; neighbours 1 P at 1.49 Å, 2 K at 2.94–3.03 Å
Volume 177.5 Å³ per formula unit, formation energy -17.29 eV per formula unit

---

### KH5C2PN3SO4
Space group P-1 (No. 2), 34 atoms in the conventional cell
Cell: a = 6.033 Å, b = 6.832 Å, c = 10.507 Å, α = 87.63 °, β = 77.96 °, γ = 77.21 °
K ×2 at 0.9827 0.8245 0.3208; neighbours 4 O at 2.67–2.79 Å, 3 S at 3.39–3.66 Å, 1 N at 3.61 Å
P ×2 at 0.4355 0.2632 0.2700; neighbours 1 O at 1.50 Å, 2 N at 1.69 Å, 1 S at 1.94 Å
H ×2 at 0.3963 0.0872 0.0929; neighbours 1 N at 1.03 Å
H ×2 at 0.4891 0.5855 0.3139; neighbours 1 N at 1.03 Å
H ×2 at 0.0685 0.6348 0.0206; neighbours 1 N at 1.03 Å
H ×2 at 0.6220 0.1957 0.4912; neighbours 1 O at 0.97 Å
H ×2 at 0.4540 0.9083 0.3815; neighbours 1 O at 0.98 Å
C ×2 at 0.7173 0.4974 0.1467; neighbours 1 O at 1.23 Å, 2 N at 1.35–1.38 Å
C ×2 at 0.6693 0.2156 0.0226; neighbours 1 O at 1.23 Å, 2 N at 1.35–1.38 Å
S ×2 at 0.1076 0.3186 0.3517; neighbours 1 P at 1.94 Å, 3 K at 3.39–3.66 Å
N ×2 at 0.4790 0.1955 0.1123; neighbours 1 H at 1.03 Å, 1 C at 1.35 Å, 1 P at 1.69 Å
N ×2 at 0.5370 0.4756 0.2431; neighbours 1 H at 1.03 Å, 1 C at 1.35 Å, 1 P at 1.69 Å, 1 K at 3.61 Å
N ×2 at 0.7865 0.3557 0.0485; neighbours 1 H at 1.03 Å, 2 C at 1.38 Å
O ×2 at 0.5965 0.1117 0.3352; neighbours 1 P at 1.50 Å, 1 K at 2.67 Å
O ×2 at 0.8156 0.6381 0.1429; neighbours 1 C at 1.23 Å, 1 K at 2.77 Å
O ×2 at 0.2628 0.8801 0.0804; neighbours 1 C at 1.23 Å, 1 K at 2.79 Å
O ×2 at 0.3827 0.7968 0.4158; neighbours 2 H at 0.97 Å, 1 K at 2.76 Å
Volume 206.5 Å³ per formula unit, formation energy -16.11 eV per formula unit

---

### K2PtH6C4N4O3
Space group Pbcn (No. 60), 80 atoms in the conventional cell
Cell: a = 13.377 Å, b = 11.718 Å, c = 6.720 Å
K ×8 at 0.6553 0.8614 0.7960; neighbours 3 O at 2.77–2.86 Å, 4 N at 2.83–3.03 Å
H ×8 at 0.9883 0.5803 0.8587; neighbours 1 O at 0.97 Å
H ×8 at 0.7807 0.6430 0.7674; neighbours 1 O at 0.97 Å
H ×8 at 0.8611 0.7336 0.7438; neighbours 1 O at 0.96 Å
Pt ×4 at 0.0000 0.0000 0.5000; neighbours 4 C at 1.98 Å, 2 Pt at 3.36 Å
C ×8 at 0.0190 0.8321 0.5003; neighbours 1 N at 1.17 Å, 1 Pt at 1.98 Å
C ×8 at 0.8533 0.9762 0.4845; neighbours 1 N at 1.17 Å, 1 Pt at 1.99 Å
N ×8 at 0.0282 0.7331 0.5019; neighbours 1 C at 1.17 Å, 2 K at 2.85–3.03 Å
N ×8 at 0.7673 0.9612 0.4736; neighbours 1 C at 1.17 Å, 2 K at 2.83–2.88 Å
O ×4 at 0.0000 0.5276 0.7500; neighbours 2 H at 0.97 Å, 2 K at 2.86 Å
O ×8 at 0.8007 0.7058 0.6821; neighbours 2 H at 0.96 Å, 2 K at 2.77 Å
Volume 263.4 Å³ per formula unit, formation energy -12.60 eV per formula unit

---

### K7Pt4H12C16N16O6
Space group P-1 (No. 2), 61 atoms in the conventional cell
Cell: a = 9.079 Å, b = 10.514 Å, c = 11.319 Å, α = 104.91 °, β = 109.81 °, γ = 106.14 °
K ×2 at 0.0348 0.6653 0.3982; neighbours 2 O at 2.74–2.76 Å, 3 N at 2.80–3.05 Å
K ×2 at 0.3588 0.7682 0.8703; neighbours 1 O at 2.69 Å, 6 N at 2.78–3.23 Å
K ×2 at 0.2810 0.0718 0.6747; neighbours 3 O at 2.67–3.49 Å, 2 N at 2.88–2.96 Å
K ×1 at 0.0000 0.5000 0.0000; neighbours 2 O at 2.81 Å, 2 N at 2.82 Å
H ×2 at 0.2634 0.9009 0.3609; neighbours 1 O at 0.97 Å
H ×2 at 0.3023 0.3580 0.8716; neighbours 1 O at 0.97 Å
H ×2 at 0.3969 0.8941 0.4834; neighbours 1 O at 0.96 Å
H ×2 at 0.3537 0.4058 0.7694; neighbours 1 O at 0.96 Å
H ×2 at 0.3676 0.6975 0.1542; neighbours 1 O at 0.97 Å
H ×2 at 0.3780 0.5815 0.0490; neighbours 1 O at 0.97 Å
Pt ×1 at 0.0000 0.0000 0.0000; neighbours 2 N at 1.97 Å, 2 C at 1.99 Å
Pt ×2 at 0.2447 0.2476 0.2533; neighbours 2 N at 1.96 Å, 2 C at 1.99–2.01 Å
Pt ×1 at 0.5000 0.5000 0.5000; neighbours 2 N at 1.97 Å, 2 C at 2.00 Å
C ×2 at 0.1879 0.0069 0.9459; neighbours 1 N at 1.16 Å, 1 Pt at 1.99 Å
C ×2 at 0.0685 0.7955 0.1504; neighbours 1 N at 1.17 Å
C ×2 at 0.0884 0.3491 0.2278; neighbours 1 N at 1.16 Å, 1 Pt at 1.99 Å
C ×2 at 0.0747 0.1371 0.4259; neighbours 1 N at 1.17 Å
C ×2 at 0.3239 0.5286 0.5593; neighbours 1 N at 1.16 Å, 1 Pt at 2.00 Å
C ×2 at 0.5969 0.8546 0.7221; neighbours 1 N at 1.16 Å, 1 Pt at 2.01 Å
C ×2 at 0.4467 0.7004 0.3416; neighbours 1 N at 1.17 Å
C ×2 at 0.3783 0.3834 0.0742; neighbours 1 N at 1.17 Å
N ×2 at 0.0005 0.5901 0.7857; neighbours 1 C at 1.16 Å, 3 K at 2.80–2.93 Å
N ×2 at 0.0458 0.8708 0.0927; neighbours 1 C at 1.17 Å, 1 Pt at 1.97 Å
N ×2 at 0.2248 0.5513 0.5957; neighbours 1 C at 1.16 Å, 3 K at 2.82–3.05 Å
N ×2 at 0.1435 0.1712 0.3617; neighbours 1 C at 1.17 Å, 1 Pt at 1.96 Å
N ×2 at 0.2988 0.0172 0.9144; neighbours 1 C at 1.16 Å, 3 K at 2.78–2.97 Å
N ×2 at 0.5034 0.9121 0.7132; neighbours 1 C at 1.16 Å, 2 K at 2.96–3.01 Å
N ×2 at 0.6600 0.6683 0.8554; neighbours 1 C at 1.17 Å, 1 Pt at 1.97 Å, 1 K at 3.23 Å
N ×2 at 0.4665 0.6266 0.4016; neighbours 1 C at 1.17 Å, 1 Pt at 1.97 Å
O ×2 at 0.2971 0.9155 0.4557; neighbours 2 H at 0.96 Å, 2 K at 2.67–2.76 Å
O ×2 at 0.2630 0.3370 0.7747; neighbours 2 H at 0.96 Å, 2 K at 2.74–2.80 Å
O ×2 at 0.3389 0.6587 0.0575; neighbours 2 H at 0.97 Å, 3 K at 2.69–3.49 Å
Volume 899.6 Å³ per formula unit, formation energy -19.33 eV per formula unit

---

### K2PtH4C6N6S6O2
Space group P2_1/c (No. 14), 54 atoms in the conventional cell
Cell: a = 11.435 Å, b = 10.870 Å, c = 7.037 Å, β = 99.16 °
K ×4 at 0.9998 0.6493 0.6128; neighbours 3 O at 2.77–2.96 Å, 6 N at 2.86–3.24 Å
H ×4 at 0.9417 0.5908 0.1274; neighbours 1 O at 0.97 Å
H ×4 at 0.0766 0.5979 0.1703; neighbours 1 O at 0.97 Å
Pt ×2 at 0.5000 0.5000 0.0000; neighbours 6 S at 2.37 Å
C ×4 at 0.2672 0.6762 0.9397; neighbours 1 N at 1.17 Å, 1 S at 1.67 Å
C ×4 at 0.7370 0.5910 0.8403; neighbours 1 N at 1.17 Å, 1 S at 1.67 Å
C ×4 at 0.7235 0.5616 0.3297; neighbours 1 N at 1.17 Å, 1 S at 1.67 Å
S ×4 at 0.4004 0.6817 0.8717; neighbours 1 C at 1.67 Å, 1 Pt at 2.38 Å
S ×4 at 0.6127 0.5182 0.7444; neighbours 1 C at 1.67 Å, 1 Pt at 2.38 Å
S ×4 at 0.6120 0.6434 0.2085; neighbours 1 C at 1.67 Å, 1 Pt at 2.37 Å
N ×4 at 0.1713 0.6787 0.9775; neighbours 1 C at 1.17 Å, 2 K at 2.97 Å
N ×4 at 0.8267 0.6404 0.8966; neighbours 1 C at 1.17 Å, 2 K at 3.03–3.24 Å
N ×4 at 0.8038 0.5109 0.4193; neighbours 1 C at 1.17 Å, 2 K at 2.86–2.88 Å
O ×4 at 0.0076 0.5899 0.2327; neighbours 2 H at 0.97 Å, 3 K at 2.77–2.96 Å
Volume 431.8 Å³ per formula unit, formation energy -6.65 eV per formula unit

---

### K3RhHC5N5O
Space group P-1 (No. 2), 32 atoms in the conventional cell
Cell: a = 7.684 Å, b = 8.211 Å, c = 8.987 Å, α = 92.07 °, β = 96.27 °, γ = 100.57 °
K ×2 at 0.6936 0.3840 0.8510; neighbours 6 N at 2.74–3.15 Å
K ×2 at 0.3051 0.0874 0.1875; neighbours 1 H at 2.81 Å, 6 N at 2.84–3.35 Å, 1 O at 3.02 Å
K ×2 at 0.1375 0.3020 0.6974; neighbours 6 N at 2.71–3.43 Å, 1 O at 2.80 Å
H ×2 at 0.9886 0.0781 0.3192; neighbours 1 Rh at 1.59 Å, 1 K at 2.81 Å
Rh ×2 at 0.8519 0.1951 0.2709; neighbours 1 H at 1.59 Å, 4 C at 1.92–2.08 Å, 1 N at 2.18 Å
C ×2 at 0.6847 0.9964 0.1989; neighbours 1 N at 1.17 Å, 1 Rh at 1.92 Å
C ×2 at 0.1885 0.3765 0.3911; neighbours 1 O at 1.20 Å, 1 N at 1.20 Å
C ×2 at 0.9415 0.2089 0.0714; neighbours 1 N at 1.17 Å, 1 Rh at 1.99 Å
C ×2 at 0.7833 0.1749 0.4807; neighbours 1 N at 1.17 Å, 1 Rh at 2.02 Å
C ×2 at 0.6665 0.3423 0.2078; neighbours 1 N at 1.17 Å, 1 Rh at 2.08 Å
N ×2 at 0.9977 0.2242 0.9560; neighbours 1 C at 1.17 Å, 4 K at 2.71–3.35 Å
N ×2 at 0.5833 0.8784 0.1484; neighbours 1 C at 1.17 Å, 4 K at 2.74–3.24 Å
N ×2 at 0.7554 0.1642 0.6055; neighbours 1 C at 1.17 Å, 3 K at 2.84–2.96 Å
N ×2 at 0.0536 0.4164 0.3371; neighbours 1 C at 1.20 Å, 1 Rh at 2.18 Å, 3 K at 2.97–3.43 Å
N ×2 at 0.5600 0.4209 0.1672; neighbours 1 C at 1.17 Å, 4 K at 2.74–3.15 Å
O ×2 at 0.3228 0.3377 0.4459; neighbours 1 C at 1.20 Å, 2 K at 2.80–3.02 Å
Volume 276.6 Å³ per formula unit, formation energy -6.20 eV per formula unit

---

### K2UH4C5N2O12
Space group P2_1/c (No. 14), 104 atoms in the conventional cell
Cell: a = 8.793 Å, b = 6.368 Å, c = 24.205 Å, β = 96.78 °
K ×4 at 0.9858 0.1548 0.1196; neighbours 8 O at 2.66–3.29 Å
K ×4 at 0.5002 0.2044 0.0920; neighbours 7 O at 2.65–3.52 Å
U ×4 at 0.2841 0.6863 0.1409; neighbours 7 O at 1.79–2.39 Å
H ×4 at 0.8914 0.6968 0.1595; neighbours 1 N at 1.01 Å
H ×4 at 0.7668 0.6559 0.0988; neighbours 1 N at 1.01 Å
H ×4 at 0.7867 0.7047 0.2450; neighbours 1 N at 1.02 Å
H ×4 at 0.5930 0.6365 0.2447; neighbours 1 N at 1.01 Å
C ×4 at 0.2289 0.7522 0.0073; neighbours 2 O at 1.23–1.28 Å, 1 C at 1.56 Å
C ×4 at 0.0643 0.7587 0.0248; neighbours 2 O at 1.23–1.28 Å, 1 C at 1.56 Å
C ×4 at 0.0926 0.7435 0.2461; neighbours 2 O at 1.23–1.28 Å, 1 C at 1.55 Å
C ×4 at 0.2521 0.6675 0.2729; neighbours 2 O at 1.23–1.28 Å, 1 C at 1.55 Å
C ×4 at 0.6687 0.6305 0.1697; neighbours 1 O at 1.28 Å, 2 N at 1.33 Å
N ×4 at 0.7867 0.6540 0.1407; neighbours 2 H at 1.01 Å, 1 C at 1.33 Å
N ×4 at 0.6877 0.6467 0.2248; neighbours 2 H at 1.01 Å, 1 C at 1.33 Å
O ×4 at 0.2378 0.4135 0.1311; neighbours 1 U at 1.79 Å, 2 K at 2.75–2.92 Å
O ×4 at 0.3324 0.9589 0.1495; neighbours 1 U at 1.79 Å, 2 K at 2.65–3.29 Å
O ×4 at 0.3472 0.6359 0.2377; neighbours 1 C at 1.28 Å, 1 U at 2.36 Å
O ×4 at 0.3341 0.7212 0.0477; neighbours 1 C at 1.28 Å, 1 U at 2.36 Å, 1 K at 3.52 Å
O ×4 at 0.0615 0.7636 0.0776; neighbours 1 C at 1.28 Å, 1 U at 2.39 Å, 1 K at 2.80 Å
O ×4 at 0.5376 0.5832 0.1442; neighbours 1 C at 1.28 Å, 1 U at 2.32 Å, 1 K at 2.73 Å
O ×4 at 0.0811 0.7622 0.1930; neighbours 1 C at 1.28 Å, 1 U at 2.35 Å, 1 K at 3.12 Å
O ×4 at 0.2752 0.6429 0.3235; neighbours 1 C at 1.23 Å, 2 K at 2.70–2.81 Å
O ×4 at 0.9536 0.7606 0.9887; neighbours 1 C at 1.23 Å, 1 K at 2.79 Å
O ×4 at 0.9896 0.7807 0.2749; neighbours 1 C at 1.23 Å, 1 K at 2.66 Å
O ×4 at 0.2489 0.7781 0.9584; neighbours 1 C at 1.23 Å, 2 K at 2.65–2.66 Å
O ×4 at 0.6993 0.7454 0.0153; neighbours 1 K at 2.98 Å
Volume 336.4 Å³ per formula unit, formation energy -35.42 eV per formula unit


## Relaxed crystal structure (±5 kJ/mol per atom)

K2CN2
Space group C2/m (No. 12), 10 atoms in the conventional cell
Cell: a = 5.733 Å, b = 5.645 Å, c = 5.732 Å, β = 108.67 °
K ×4 at 0.6757 0.0000 0.2869
C ×2 at 0.0000 0.0000 0.0000
N ×4 at 0.8396 0.0000 0.7952
Volume 87.9 Å³ per formula unit, formation energy -253 kJ/mol


## Crystal structures of KMg14C (±2 kcal/mol)

1) P1, 374.3 Å³ per formula unit, energy above the lowest 0.0 kcal/mol
   K: 14 Mg at 3.40–4.06 Å
   Mg: 6 to 12 Mg at 2.98–3.43 Å, 0 to 1 C at 2.12–2.20 Å, 0 to 3 K at 3.40–4.06 Å
   C: 5 Mg at 2.12–2.20 Å

2) P1, 378.7 Å³ per formula unit, energy above the lowest 0.2 kcal/mol
   K: 15 Mg at 3.37–4.24 Å
   Mg: 8 to 11 Mg at 2.91–3.49 Å, 0 to 2 K at 3.37–4.24 Å, 0 to 1 C at 2.17–2.21 Å
   C: 6 Mg at 2.17–2.21 Å